# Crystal structures (calculated, ±0.05 eV/atom)

NdFe11TiH
Space group Imm2 (No. 44), 28 atoms in the conventional cell
Cell: a = 4.782 Å, b = 8.591 Å, c = 8.551 Å
Nd ×2 at 0.0000 0.5000 0.9943; neighbours 2 H at 2.39 Å, 19 Fe at 2.99–3.30 Å, 1 Ti at 3.19 Å
Ti ×2 at 0.0000 0.5000 0.3674; neighbours 13 Fe at 2.37–2.91 Å, 1 Nd at 3.19 Å
Fe ×2 at 0.5000 0.5000 0.7672; neighbours 1 H at 1.99 Å, 10 Fe at 2.45–2.77 Å, 2 Nd at 3.08 Å
Fe ×2 at 0.5000 0.5000 0.2279; neighbours 1 H at 1.95 Å, 8 Fe at 2.47–2.72 Å, 2 Ti at 2.67 Å, 2 Nd at 3.12 Å
Fe ×4 at 0.0000 0.2231 0.5014; neighbours 1 H at 1.92 Å, 9 Fe at 2.44–2.77 Å, 1 Ti at 2.64 Å, 2 Nd at 3.06 Å
Fe ×8 at 0.2489 0.2515 0.7491; neighbours 9 Fe at 2.38–2.63 Å, 1 Ti at 2.67 Å, 2 Nd at 3.22–3.30 Å
Fe ×2 at 0.0000 0.5000 0.6443; neighbours 1 Ti at 2.37 Å, 12 Fe at 2.60–2.95 Å, 1 Nd at 2.99 Å
Fe ×4 at 0.5000 0.6421 0.5002; neighbours 11 Fe at 2.44–2.95 Å, 2 Ti at 2.91 Å, 1 Nd at 3.08 Å
H ×2 at 0.5000 0.5000 0.9993; neighbours 4 Fe at 1.92–1.99 Å, 2 Nd at 2.39 Å
Volume 175.7 Å³ per formula unit, formation energy -0.037 eV/atom

LiGdO2
Space group P2_1/c (No. 14), 16 atoms in the conventional cell
Cell: a = 6.334 Å, b = 6.082 Å, c = 6.474 Å, β = 120.35 °
Li ×4 at 0.3053 0.1622 0.5854; neighbours 3 O at 1.86–1.96 Å
Gd ×4 at 0.2273 0.8660 0.9689; neighbours 6 O at 2.24–2.39 Å
O ×4 at 0.0230 0.1861 0.8696; neighbours 1 Li at 1.86 Å, 3 Gd at 2.24–2.32 Å
O ×4 at 0.4484 0.8954 0.7635; neighbours 2 Li at 1.93–1.96 Å, 3 Gd at 2.33–2.39 Å
Volume 53.8 Å³ per formula unit, formation energy -3.135 eV/atom

Li2Ti4VO8
Space group Cm (No. 8), 30 atoms in the conventional cell
Cell: a = 10.152 Å, b = 5.820 Å, c = 5.807 Å, β = 124.55 °
Li ×4 at 0.2514 0.2484 0.5006; neighbours 6 O at 2.04–2.15 Å
Ti ×2 at 0.4916 0.5000 0.9990; neighbours 6 O at 2.01–2.12 Å, 2 Ti at 2.81 Å
Ti ×4 at 0.2570 0.7508 0.0051; neighbours 6 O at 1.98–2.12 Å, 2 Ti at 2.81 Å, 1 V at 2.84 Å
Ti ×2 at 0.4916 0.0000 0.4767; neighbours 6 O at 2.01–2.12 Å, 1 V at 2.77 Å, 2 Ti at 2.81 Å
V ×2 at 0.4983 0.0000 0.0062; neighbours 6 O at 2.01–2.03 Å, 3 Ti at 2.77–2.84 Å
O ×4 at 0.0037 0.7416 0.7608; neighbours 1 V at 2.03 Å, 3 Ti at 2.09–2.12 Å, 1 Li at 2.11 Å
O ×2 at 0.2398 0.5000 0.2183; neighbours 2 Ti at 1.98 Å, 1 V at 2.03 Å, 2 Li at 2.15 Å
O ×2 at 0.2447 0.0000 0.2467; neighbours 2 Li at 2.04 Å, 4 Ti at 2.07–2.12 Å
O ×4 at 0.0043 0.7530 0.2537; neighbours 3 Ti at 2.01–2.07 Å, 1 V at 2.03 Å, 1 Li at 2.07 Å
O ×2 at 0.2437 0.5000 0.7389; neighbours 2 Li at 2.05 Å, 4 Ti at 2.07–2.11 Å
O ×2 at 0.2574 0.0000 0.7738; neighbours 2 Ti at 1.98 Å, 1 V at 2.01 Å, 2 Li at 2.12 Å
Volume 141.3 Å³ per formula unit, formation energy -2.836 eV/atom

CaHBSiO5
Space group P2_1/c (No. 14), 36 atoms in the conventional cell
Cell: a = 4.817 Å, b = 7.572 Å, c = 9.597 Å, β = 90.24 °
Ca ×4 at 0.9914 0.8934 0.3361; neighbours 8 O at 2.27–2.66 Å
Si ×4 at 0.5301 0.2667 0.9157; neighbours 4 O at 1.57–1.65 Å
B ×4 at 0.4300 0.0891 0.1590; neighbours 4 O at 1.46–1.49 Å
H ×4 at 0.1938 0.9630 0.9231; neighbours 1 O at 0.97 Å
O ×4 at 0.7395 0.0865 0.1636; neighbours 1 H at 0.97 Å, 1 B at 1.49 Å, 2 Ca at 2.52–2.66 Å
O ×4 at 0.7581 0.0974 0.4632; neighbours 1 Si at 1.57 Å, 2 Ca at 2.27 Å
O ×4 at 0.6721 0.6980 0.4579; neighbours 1 B at 1.48 Å, 1 Si at 1.64 Å, 1 Ca at 2.44 Å
O ×4 at 0.6864 0.0886 0.8543; neighbours 1 B at 1.46 Å, 1 Si at 1.65 Å, 1 Ca at 2.41 Å
O ×4 at 0.6770 0.6654 0.2108; neighbours 1 B at 1.47 Å, 1 Si at 1.65 Å, 2 Ca at 2.59–2.65 Å
Volume 87.5 Å³ per formula unit, formation energy -2.884 eV/atom

# Crystal structures (±6 kJ/mol per atom)

### NpSi3
Space group Pm-3m (No. 221), 4 atoms in the conventional cell
Cell: a = 4.003 Å
Np ×1 at 0.5000 0.5000 0.5000; neighbours 12 Si at 2.83 Å, 6 Np at 4.00 Å
Si ×3 at 0.0000 0.5000 0.0000; neighbours 4 Np at 2.83 Å
Volume 64.1 Å³ per formula unit, formation energy -121 kJ/mol

### BeGa3
Space group I4/mmm (No. 139), 8 atoms in the conventional cell
Cell: a = 3.922 Å, c = 7.890 Å
Be ×2 at 0.5000 0.5000 0.5000
Ga ×4 at 0.0000 0.5000 0.2500; neighbours 8 Ga at 2.77 Å
Ga ×2 at 0.0000 0.0000 0.5000; neighbours 8 Ga at 2.78 Å
Volume 60.7 Å³ per formula unit, formation energy 94 kJ/mol

### RbU2SbS8
Space group Cm (No. 8), 24 atoms in the conventional cell
Cell: a = 7.926 Å, b = 11.060 Å, c = 7.260 Å, β = 105.97 °
Rb ×2 at 0.9588 0.5000 0.8406; neighbours 8 S at 3.21–3.34 Å
U ×4 at 0.8275 0.2504 0.3095; neighbours 8 S at 2.71–2.85 Å
Sb ×2 at 1.0000 0.0000 0.0007; neighbours 4 S at 2.43–2.67 Å
S ×4 at 0.1402 0.3512 0.5443; neighbours 1 S at 2.08 Å, 2 U at 2.79–2.82 Å, 1 Rb at 3.33 Å
S ×4 at 0.1360 0.8366 0.5565; neighbours 1 S at 2.08 Å, 2 U at 2.78–2.81 Å, 1 Rb at 3.34 Å
S ×4 at 0.0109 0.7598 0.0451; neighbours 1 Sb at 2.67 Å, 2 U at 2.71 Å, 1 Rb at 3.21 Å
S ×2 at 0.7963 0.5000 0.2172; neighbours 1 Sb at 2.44 Å, 2 U at 2.84 Å, 1 Rb at 3.33 Å
S ×2 at 0.3123 0.5000 0.2155; neighbours 1 Sb at 2.43 Å, 2 U at 2.85 Å, 1 Rb at 3.33 Å
Volume 305.9 Å³ per formula unit, formation energy -1444 kJ/mol

### Li4Mn5Fe2O12
Space group P2_1 (No. 4), 46 atoms in the conventional cell
Cell: a = 5.037 Å, b = 9.031 Å, c = 9.820 Å, β = 102.83 °
Li ×2 at 0.5002 0.9191 0.2349; neighbours 6 O at 1.99–2.26 Å
Li ×2 at 0.0027 0.9300 0.7534; neighbours 6 O at 2.07–2.36 Å
Li ×2 at 0.7346 0.5751 0.0151; neighbours 6 O at 1.95–2.42 Å
Li ×2 at 0.9900 0.5843 0.7695; neighbours 6 O at 1.99–2.29 Å
Mn ×2 at 0.2411 0.9154 0.4915; neighbours 6 O at 1.90–2.31 Å
Mn ×2 at 0.7552 0.9232 0.9890; neighbours 6 O at 1.93–2.21 Å, 1 Mn at 2.82 Å
Mn ×2 at 0.4993 0.7476 0.7598; neighbours 6 O at 1.90–2.44 Å, 1 Mn at 2.82 Å
Mn ×2 at 0.2610 0.5801 0.5114; neighbours 6 O at 1.91–2.24 Å
Mn ×2 at 0.9863 0.7483 0.2431; neighbours 6 O at 1.89–2.37 Å
Fe ×2 at 0.2640 0.7438 0.0168; neighbours 6 O at 1.93–2.23 Å
Fe ×2 at 0.7420 0.7435 0.4937; neighbours 6 O at 2.04–2.18 Å
O ×2 at 0.3880 0.8903 0.8780; neighbours 2 Mn at 1.90–1.95 Å, 2 Li at 2.08–2.13 Å, 1 Fe at 2.09 Å
O ×2 at 0.6159 0.9207 0.5920; neighbours 3 Mn at 1.93–2.44 Å, 1 Fe at 2.04 Å, 1 Li at 2.22 Å
O ×2 at 0.3385 0.7634 0.3774; neighbours 3 Mn at 1.90–2.20 Å, 1 Fe at 2.11 Å, 1 Li at 2.26 Å
O ×2 at 0.6323 0.7598 0.1263; neighbours 2 Mn at 1.90–2.18 Å, 1 Fe at 1.93 Å, 2 Li at 1.99–2.12 Å
O ×2 at 0.8891 0.9014 0.3660; neighbours 3 Mn at 1.93–2.24 Å, 2 Li at 2.10–2.29 Å, 1 Fe at 2.14 Å
O ×2 at 0.1161 0.9144 0.1066; neighbours 2 Mn at 1.93–2.21 Å, 1 Fe at 2.00 Å, 3 Li at 2.06–2.12 Å
O ×2 at 0.3536 0.5804 0.8994; neighbours 2 Mn at 1.95–2.27 Å, 1 Fe at 1.98 Å, 3 Li at 1.99–2.20 Å
O ×2 at 0.8580 0.7697 0.8718; neighbours 2 Mn at 1.91–1.94 Å, 3 Li at 2.09–2.42 Å, 1 Fe at 2.23 Å
O ×2 at 0.6093 0.5964 0.6393; neighbours 3 Mn at 1.92–2.31 Å, 2 Li at 2.06–2.17 Å, 1 Fe at 2.16 Å
O ×2 at 0.1498 0.7355 0.6277; neighbours 3 Mn at 1.94–2.22 Å, 1 Fe at 2.18 Å, 2 Li at 2.22–2.36 Å
O ×2 at 0.8965 0.5693 0.4036; neighbours 3 Mn at 1.91–2.37 Å, 1 Fe at 2.04 Å, 1 Li at 2.14 Å
O ×2 at 0.0994 0.6028 0.1296; neighbours 2 Mn at 1.89–2.21 Å, 2 Li at 1.95–2.07 Å, 1 Fe at 1.99 Å
Volume 217.8 Å³ per formula unit, formation energy -4491 kJ/mol

### LiAg2Cd
Space group Fm-3m (No. 225), 16 atoms in the conventional cell
Cell: a = 6.482 Å
Li ×4 at 0.5000 0.5000 0.5000; neighbours 8 Ag at 2.81 Å, 6 Cd at 3.24 Å
Cd ×4 at 0.5000 0.0000 0.5000; neighbours 8 Ag at 2.81 Å, 6 Li at 3.24 Å
Ag ×8 at 0.7500 0.7500 0.2500; neighbours 4 Cd at 2.81 Å, 4 Li at 2.81 Å, 6 Ag at 3.24 Å
Volume 68.1 Å³ per formula unit, formation energy -59 kJ/mol

### Li4Ni3Fe2Nb3O16
Space group P1 (No. 1), 28 atoms in the conventional cell
Cell: a = 5.926 Å, b = 5.936 Å, c = 9.494 Å, α = 90.69 °, β = 90.47 °, γ = 119.78 °
Li ×1 at 0.6877 0.3521 0.1220; neighbours 4 O at 1.84–2.07 Å
Li ×1 at 0.2173 0.1123 0.0411; neighbours 5 O at 1.82–2.40 Å
Li ×1 at 0.9890 0.0045 0.4982; neighbours 4 O at 1.79–2.01 Å
Li ×1 at 0.3467 0.6692 0.5940; neighbours 4 O at 1.93–2.03 Å
Nb ×1 at 0.8543 0.6571 0.7756; neighbours 6 O at 1.85–2.18 Å
Nb ×1 at 0.7976 0.1312 0.8054; neighbours 6 O at 1.85–2.23 Å
Nb ×1 at 0.6494 0.8211 0.2734; neighbours 6 O at 1.96–2.03 Å
Fe ×1 at 0.6293 0.3094 0.4907; neighbours 6 O at 1.88–2.49 Å
Fe ×1 at 0.2937 0.6479 0.0175; neighbours 6 O at 1.94–2.19 Å
Ni ×1 at 0.3397 0.1838 0.7814; neighbours 6 O at 2.02–2.12 Å
Ni ×1 at 0.1610 0.8283 0.2880; neighbours 6 O at 1.88–2.19 Å
Ni ×1 at 0.1529 0.3341 0.2883; neighbours 6 O at 2.03–2.12 Å
O ×1 at 0.7935 0.6555 0.4000; neighbours 1 Fe at 1.99 Å, 1 Nb at 2.00 Å, 1 Li at 2.01 Å, 1 Ni at 2.18 Å
O ×1 at 0.9847 0.4830 0.6722; neighbours 2 Nb at 1.85–2.23 Å, 1 Li at 2.02 Å, 1 Fe at 2.49 Å
O ×1 at 0.6828 0.3493 0.9036; neighbours 2 Nb at 1.97–2.02 Å, 1 Li at 2.07 Å, 1 Ni at 2.10 Å
O ×1 at 0.9857 0.9959 0.6865; neighbours 1 Li at 1.79 Å, 2 Nb at 1.97–2.01 Å, 1 Ni at 2.02 Å
O ×1 at 0.9932 0.9772 0.1865; neighbours 1 Li at 1.82 Å, 2 Ni at 1.89–2.06 Å, 1 Nb at 1.96 Å
O ×1 at 0.8061 0.1477 0.3967; neighbours 1 Li at 1.93 Å, 1 Fe at 1.95 Å, 1 Nb at 2.03 Å, 1 Ni at 2.08 Å
O ×1 at 0.5385 0.4940 0.6558; neighbours 1 Nb at 1.97 Å, 1 Li at 1.97 Å, 1 Ni at 2.03 Å, 1 Fe at 2.12 Å
O ×1 at 0.5377 0.0457 0.6605; neighbours 1 Nb at 1.92 Å, 1 Li at 2.03 Å, 1 Ni at 2.08 Å, 1 Fe at 2.14 Å
O ×1 at 0.6509 0.8150 0.8949; neighbours 2 Nb at 1.85–2.18 Å, 1 Fe at 2.19 Å
O ×1 at 0.3013 0.1395 0.4010; neighbours 1 Li at 1.87 Å, 1 Fe at 1.88 Å, 2 Ni at 1.91–2.07 Å
O ×1 at 0.4931 0.9709 0.1470; neighbours 1 Nb at 1.98 Å, 2 Li at 1.98–2.40 Å, 1 Fe at 2.06 Å, 1 Ni at 2.19 Å
O ×1 at 0.4715 0.5084 0.1502; neighbours 2 Li at 1.94–2.30 Å, 1 Nb at 1.98 Å, 1 Fe at 2.06 Å, 1 Ni at 2.12 Å
O ×1 at 0.3291 0.6838 0.3915; neighbours 2 Ni at 1.88–2.03 Å, 1 Li at 1.93 Å, 1 Nb at 2.01 Å
O ×1 at 0.1619 0.8409 0.9011; neighbours 1 Li at 1.97 Å, 1 Nb at 1.97 Å, 1 Fe at 2.01 Å, 1 Ni at 2.12 Å
O ×1 at 0.0377 0.5375 0.1646; neighbours 1 Li at 1.84 Å, 2 Ni at 1.89–2.04 Å, 1 Fe at 1.94 Å
O ×1 at 0.1424 0.3190 0.9047; neighbours 1 Li at 1.99 Å, 1 Fe at 1.99 Å, 1 Nb at 2.00 Å, 1 Ni at 2.08 Å
Volume 289.8 Å³ per formula unit, formation energy -5719 kJ/mol

### HoAl2Si2
Space group P-3m1 (No. 164), 5 atoms in the conventional cell
Cell: a = 4.164 Å, c = 6.509 Å
Ho ×1 at 0.0000 0.0000 0.0000; neighbours 6 Si at 2.93 Å, 6 Al at 3.34 Å, 6 Ho at 4.16 Å
Al ×2 at 0.3333 0.6667 0.6447; neighbours 4 Si at 2.49–2.53 Å, 3 Ho at 3.34 Å
Si ×2 at 0.3333 0.6667 0.2566; neighbours 4 Al at 2.49–2.53 Å, 3 Ho at 2.93 Å
Volume 97.8 Å³ per formula unit, formation energy -197 kJ/mol

### Dy2IrPd
Space group Fm-3m (No. 225), 16 atoms in the conventional cell
Cell: a = 6.841 Å
Dy ×8 at 0.2500 0.7500 0.2500; neighbours 4 Pd at 2.96 Å, 4 Ir at 2.96 Å, 6 Dy at 3.42 Å
Ir ×4 at 0.0000 0.5000 0.0000; neighbours 8 Dy at 2.96 Å, 6 Pd at 3.42 Å
Pd ×4 at 0.0000 0.0000 0.0000; neighbours 8 Dy at 2.96 Å, 6 Ir at 3.42 Å
Volume 80.0 Å³ per formula unit, formation energy -347 kJ/mol